Relaxed crystal structures (computed, from a machine-learned potential, ±0.05 eV/atom)

EuPd3
Space group Pm-3m (No. 221), 4 atoms in the conventional cell
Cell: a = 4.087 Å
Eu ×1 at 0.5000 0.5000 0.5000
Pd ×3 at 0.0000 0.0000 0.5000
Volume 68.2 Å³ per formula unit, formation energy -0.636 eV/atom
Same arrangement of atoms: LuIn3, PrPd3, TiAl3, ZrRu3

Mo2Te2SeS
Space group P3m1 (No. 156), 12 atoms in the conventional cell
Cell: a = 3.356 Å, c = 34.834 Å
Te ×1 at 0.3333 0.6667 0.7098
Te ×1 at 0.6667 0.3333 0.0449
Te ×1 at 0.6667 0.3333 0.1518
Te ×1 at 0.3333 0.6667 0.6029
Mo ×1 at 0.3333 0.6667 0.0983
Mo ×1 at 0.3333 0.6667 0.4625
Mo ×1 at 0.6667 0.3333 0.2857
Mo ×1 at 0.6667 0.3333 0.6565
Se ×1 at 0.6667 0.3333 0.4154
Se ×1 at 0.6667 0.3333 0.5095
S ×1 at 0.3333 0.6667 0.3288
S ×1 at 0.3333 0.6667 0.2426
Volume 169.9 Å³ per formula unit, formation energy -0.519 eV/atom

Sb2S4O15
Space group P2_1/c (No. 14), 84 atoms in the conventional cell
Cell: a = 9.107 Å, b = 6.973 Å, c = 18.350 Å, β = 108.21 °
Sb ×4 at 0.9714 0.6715 0.8581
Sb ×4 at 0.5409 0.1583 0.1426
S ×4 at 0.2353 0.4635 0.0089
S ×4 at 0.1332 0.7470 0.7212
S ×4 at 0.2436 0.0611 0.9842
S ×4 at 0.6380 0.7402 0.2283
O ×4 at 0.2906 0.8136 0.7312
O ×4 at 0.0189 0.8950 0.6788
O ×4 at 0.2018 0.5571 0.9340
O ×4 at 0.1234 0.7463 0.8027
O ×4 at 0.1540 0.5461 0.0567
O ×4 at 0.3962 0.4246 0.0437
O ×4 at 0.0935 0.5658 0.6852
O ×4 at 0.1502 0.2552 0.9872
O ×4 at 0.1223 0.9246 0.9603
O ×4 at 0.3371 0.0931 0.9354
O ×4 at 0.3370 0.0287 0.0651
O ×4 at 0.5273 0.8901 0.1856
O ×4 at 0.7971 0.8084 0.2402
O ×4 at 0.6236 0.7373 0.3088
O ×4 at 0.6028 0.5600 0.1913
Volume 276.8 Å³ per formula unit, formation energy -1.440 eV/atom